## Crystal structures (computed, ±0.05 eV per atom)

MgFeSi2O6
Space group Pbca (No. 61), 80 atoms in the conventional cell
Cell: a = 5.170 Å, b = 18.334 Å, c = 8.889 Å
Mg ×8; neighbours 6 O at 1.98–2.44 Å
Fe ×8; neighbours 6 O at 2.03–2.20 Å
Si ×8; neighbours 4 O at 1.59–1.68 Å
Si ×8; neighbours 4 O at 1.59–1.66 Å
O ×8; neighbours 1 Si at 1.62 Å, 1 Mg at 2.05 Å, 2 Fe at 2.14–2.15 Å
O ×8; neighbours 1 Si at 1.59 Å, 1 Mg at 2.02 Å, 1 Fe at 2.03 Å
O ×8; neighbours 2 Si at 1.67 Å, 1 Mg at 2.44 Å
O ×8; neighbours 1 Si at 1.61 Å, 1 Mg at 2.06 Å, 2 Fe at 2.08–2.20 Å
O ×8; neighbours 1 Si at 1.59 Å, 1 Mg at 1.98 Å, 1 Fe at 2.09 Å
O ×8; neighbours 2 Si at 1.64–1.66 Å, 1 Mg at 2.30 Å
Volume 105.3 Å³ per formula unit, formation energy -28.54 eV per formula unit

La6Fe10Al3As
Space group Fmm2 (No. 42), 160 atoms in the conventional cell
Cell: a = 11.517 Å, b = 11.588 Å, c = 23.458 Å
La ×8; neighbours 10 Fe at 3.09–3.31 Å, 2 Al at 3.27 Å, 1 As at 3.33 Å, 5 La at 3.58–5.07 Å
La ×8; neighbours 8 Fe at 3.11–3.26 Å, 4 Al at 3.27 Å, 1 As at 3.33 Å, 5 La at 3.63–5.07 Å
La ×8; neighbours 2 Fe at 3.07–3.34 Å, 10 La at 3.29–4.42 Å, 2 Al at 3.31 Å, 2 As at 3.33 Å
La ×8; neighbours 3 Fe at 3.05–3.19 Å, 1 Al at 3.36 Å, 10 La at 3.39–4.42 Å, 2 As at 3.39 Å
La ×8; neighbours 1 Fe at 3.19 Å, 10 La at 3.29–4.29 Å, 3 Al at 3.31–3.33 Å, 2 As at 3.33 Å
La ×8; neighbours 1 Fe at 3.23 Å, 2 As at 3.29 Å, 3 Al at 3.34–3.39 Å, 10 La at 3.39–4.29 Å
Al ×8; neighbours 6 Fe at 2.58–2.64 Å, 1 Al at 2.75 Å, 5 La at 3.27–3.36 Å
Al ×8; neighbours 6 Fe at 2.55–2.68 Å, 1 Al at 2.73 Å, 5 La at 3.28–3.34 Å
Al ×8; neighbours 6 Fe at 2.54–2.66 Å, 1 Al at 2.75 Å, 5 La at 3.27–3.39 Å
Fe ×16; neighbours 8 Fe at 2.44–2.62 Å, 2 Al at 2.64–2.66 Å, 2 La at 3.09–3.12 Å
Fe ×16; neighbours 9 Fe at 2.43–2.64 Å, 1 Al at 2.68 Å, 2 La at 3.11 Å
Fe ×8; neighbours 7 Fe at 2.48–2.71 Å, 2 Al at 2.63 Å, 3 La at 3.07–3.21 Å
Fe ×8; neighbours 8 Fe at 2.43–2.69 Å, 1 Al at 2.58 Å, 3 La at 3.05–3.24 Å
Fe ×8; neighbours 6 Fe at 2.43–2.71 Å, 3 Al at 2.55–2.60 Å, 3 La at 3.19–3.26 Å
Fe ×8; neighbours 6 Fe at 2.42–2.69 Å, 3 Al at 2.54–2.62 Å, 3 La at 3.23 Å
Fe ×4; neighbours 8 Fe at 2.43–2.49 Å, 4 Al at 2.59–2.63 Å
Fe ×4; neighbours 10 Fe at 2.42–2.58 Å, 2 Al at 2.60 Å
Fe ×8; neighbours 7 Fe at 2.48–2.64 Å, 5 La at 3.19–3.34 Å
As ×8; neighbours 10 La at 3.29–3.39 Å
Volume 391.3 Å³ per formula unit, formation energy -5.32 eV per formula unit

MnMoH2SeO7
Space group P-1 (No. 2), 24 atoms in the conventional cell
Cell: a = 4.995 Å, b = 6.745 Å, c = 8.994 Å, α = 91.63 °, β = 97.29 °, γ = 110.46 °
Mn ×1; neighbours 6 O at 2.09–2.23 Å
Mn ×1; neighbours 6 O at 2.13–2.20 Å
Mo ×2; neighbours 6 O at 1.72–2.28 Å
H ×2; neighbours 1 O at 0.97 Å
H ×2; neighbours 1 O at 0.98 Å
Se ×2; neighbours 3 O at 1.66–1.80 Å
O ×2; neighbours 2 H at 0.97 Å, 1 Mn at 2.09 Å
O ×2; neighbours 1 Se at 1.66 Å, 1 Mn at 2.18 Å
O ×2; neighbours 1 Se at 1.67 Å, 1 Mn at 2.13 Å
O ×2; neighbours 1 Se at 1.80 Å, 2 Mo at 2.04–2.28 Å
O ×2; neighbours 1 Mo at 1.74 Å, 1 Mn at 2.20 Å
O ×2; neighbours 2 Mo at 1.85–2.16 Å, 1 Mn at 2.20 Å
O ×2; neighbours 1 Mo at 1.72 Å, 1 Mn at 2.23 Å
Volume 140.4 Å³ per formula unit, formation energy -18.82 eV per formula unit

VAsO4
Space group P2_1/c (No. 14), 24 atoms in the conventional cell
Cell: a = 6.377 Å, b = 5.990 Å, c = 7.776 Å, β = 114.14 °
V ×4; neighbours 6 O at 1.85–2.17 Å
As ×4; neighbours 4 O at 1.65–1.72 Å
O ×4; neighbours 1 As at 1.66 Å, 1 V at 1.85 Å
O ×4; neighbours 1 As at 1.72 Å, 2 V at 2.01–2.11 Å
O ×4; neighbours 1 As at 1.65 Å, 1 V at 2.05 Å
O ×4; neighbours 1 As at 1.71 Å, 2 V at 2.04–2.17 Å
Volume 67.8 Å³ per formula unit, formation energy -11.22 eV per formula unit

NaSi6
Space group Cmcm (No. 63), 28 atoms in the conventional cell
Cell: a = 4.006 Å, b = 10.615 Å, c = 12.392 Å
Na ×4; neighbours 14 Si at 3.18–3.39 Å, 2 Na at 4.01 Å
Si ×8; neighbours 4 Si at 2.36 Å, 2 Na at 3.20 Å
Si ×8; neighbours 4 Si at 2.36–2.37 Å, 3 Na at 3.18–3.31 Å
Si ×8; neighbours 4 Si at 2.36–2.40 Å, 2 Na at 3.39 Å
Volume 131.7 Å³ per formula unit, formation energy 0.40 eV per formula unit

SrSm3
Space group I4/mmm (No. 139), 8 atoms in the conventional cell
Cell: a = 5.308 Å, c = 10.632 Å
Sr ×2; neighbours 12 Sm at 3.75 Å
Sm ×4; neighbours 8 Sm at 3.75 Å, 4 Sr at 3.76 Å
Sm ×2; neighbours 4 Sr at 3.75 Å, 8 Sm at 3.76 Å
Volume 149.8 Å³ per formula unit, formation energy 0.82 eV per formula unit
Same arrangement of atoms: RhPd3, Mg3Tl, YbPu3, Al3Ge

La3YTi4O14
Space group R-3m (No. 166), 66 atoms in the conventional cell
Cell: a = 7.287 Å, c = 17.849 Å
La ×9; neighbours 8 O at 2.27–2.59 Å
Y ×3; neighbours 8 O at 2.12–2.55 Å
Ti ×3; neighbours 6 O at 1.97 Å
Ti ×9; neighbours 6 O at 1.97 Å
O ×6; neighbours 1 Y at 2.12 Å, 3 La at 2.27 Å
O ×18; neighbours 2 Ti at 1.98 Å, 1 Y at 2.55 Å, 1 La at 2.59 Å
O ×18; neighbours 2 Ti at 1.97 Å, 2 La at 2.57 Å
Volume 273.6 Å³ per formula unit, formation energy -79.18 eV per formula unit
Same arrangement of atoms: Gd3BiRu4O14, DyBi3Ru4O14, YBi3Ru4O14, SmBi3Ru4O14

CaFe2As2O10
Space group P-1 (No. 2), 60 atoms in the conventional cell
Cell: a = 7.466 Å, b = 8.989 Å, c = 11.498 Å, α = 89.80 °, β = 89.57 °, γ = 65.78 °
Ca ×2; neighbours 7 O at 2.34–3.02 Å
Ca ×1; neighbours 6 O at 2.35–2.41 Å
Ca ×1; neighbours 6 O at 2.37–2.39 Å
Fe ×2; neighbours 6 O at 1.71–2.05 Å
Fe ×2; neighbours 6 O at 1.71–2.04 Å
Fe ×2; neighbours 6 O at 1.71–2.03 Å
Fe ×2; neighbours 6 O at 1.70–2.03 Å
As ×2; neighbours 4 O at 1.64–1.72 Å
As ×2; neighbours 4 O at 1.64–1.72 Å
As ×2; neighbours 4 O at 1.68 Å
As ×2; neighbours 4 O at 1.67–1.70 Å
O ×2; neighbours 1 As at 1.69 Å, 1 Fe at 2.01 Å, 1 Ca at 2.34 Å
O ×2; neighbours 1 As at 1.69 Å, 1 Fe at 1.98 Å, 1 Ca at 2.35 Å
O ×2; neighbours 1 As at 1.69 Å, 1 Fe at 2.01 Å, 1 Ca at 2.36 Å
O ×2; neighbours 1 As at 1.69 Å, 1 Fe at 2.00 Å, 1 Ca at 2.34 Å
O ×2; neighbours 1 As at 1.72 Å, 2 Fe at 2.04 Å
O ×2; neighbours 1 As at 1.72 Å, 2 Fe at 2.03 Å
O ×2; neighbours 1 As at 1.64 Å, 1 Ca at 2.35 Å
O ×2; neighbours 1 As at 1.64 Å, 1 Ca at 2.37 Å
O ×2; neighbours 1 As at 1.68 Å, 1 Fe at 2.00 Å, 1 Ca at 2.59 Å
O ×2; neighbours 1 As at 1.67 Å, 1 Fe at 1.97 Å, 1 Ca at 3.02 Å
O ×2; neighbours 1 As at 1.67 Å, 1 Fe at 1.96 Å
O ×2; neighbours 1 As at 1.68 Å, 1 Fe at 1.99 Å, 1 Ca at 2.61 Å
O ×2; neighbours 1 As at 1.68 Å, 1 Fe at 2.00 Å, 1 Ca at 2.38 Å
O ×2; neighbours 1 As at 1.70 Å, 1 Fe at 1.96 Å, 1 Ca at 2.41 Å
O ×2; neighbours 1 As at 1.69 Å, 1 Fe at 1.99 Å, 1 Ca at 2.39 Å
O ×2; neighbours 1 As at 1.69 Å, 1 Fe at 1.99 Å, 1 Ca at 2.37 Å
O ×2; neighbours 2 Fe at 1.71–1.95 Å
O ×2; neighbours 2 Fe at 1.71–1.95 Å
O ×2; neighbours 2 Fe at 1.70–1.93 Å
O ×2; neighbours 2 Fe at 1.71–1.93 Å
Volume 175.9 Å³ per formula unit, formation energy -25.14 eV per formula unit